## Relaxed crystal structures (computed, machine-learned potential, ±5 kJ/mol per atom)

### Na4LuC3O9F
Space group Cc (No. 9), 144 atoms in the conventional cell
Cell: a = 7.942 Å, b = 15.811 Å, c = 13.735 Å, β = 101.12 °
Na ×4 at 0.5865 0.0002 0.8062; neighbours 2 F at 2.27 Å, 4 O at 2.32–2.41 Å
Na ×4 at 0.8265 0.3195 0.3896; neighbours 7 O at 2.30–2.72 Å
Na ×4 at 0.8518 0.3233 0.9112; neighbours 7 O at 2.25–3.01 Å
Na ×4 at 0.9672 0.1083 0.4712; neighbours 1 F at 2.30 Å, 5 O at 2.37–2.45 Å
Na ×4 at 0.9615 0.0977 0.7257; neighbours 5 O at 2.24–2.57 Å, 1 F at 2.24 Å
Na ×4 at 0.4557 0.3867 0.7239; neighbours 1 F at 2.31 Å, 5 O at 2.33–2.44 Å
Na ×4 at 0.4573 0.3787 0.4676; neighbours 5 O at 2.25–2.65 Å, 1 F at 2.40 Å
Na ×4 at 0.3373 0.1628 0.6503; neighbours 7 O at 2.40–2.63 Å
Lu ×4 at 0.8362 0.2932 0.6615; neighbours 8 O at 2.23–2.51 Å
Lu ×4 at 0.0944 0.4794 0.5519; neighbours 2 F at 2.13 Å, 5 O at 2.21–2.39 Å
C ×4 at 0.7348 0.4873 0.6302; neighbours 3 O at 1.26–1.30 Å
C ×4 at 0.1471 0.3072 0.7845; neighbours 3 O at 1.26–1.31 Å
C ×4 at 0.6616 0.1797 0.5417; neighbours 3 O at 1.27–1.30 Å
C ×4 at 0.7258 0.4961 0.3851; neighbours 3 O at 1.27–1.30 Å
C ×4 at 0.1459 0.2992 0.2760; neighbours 3 O at 1.26–1.30 Å
C ×4 at 0.1410 0.3046 0.5420; neighbours 3 O at 1.25–1.33 Å
O ×4 at 0.8989 0.4997 0.6454; neighbours 1 C at 1.29 Å, 1 Lu at 2.22 Å, 2 Na at 2.41–2.63 Å
O ×4 at 0.8903 0.4876 0.4179; neighbours 1 C at 1.30 Å, 1 Lu at 2.21 Å, 3 Na at 2.40–3.01 Å
O ×4 at 0.6778 0.4104 0.6262; neighbours 1 C at 1.30 Å, 1 Lu at 2.24 Å, 2 Na at 2.44–2.57 Å
O ×4 at 0.9890 0.3375 0.5476; neighbours 1 C at 1.33 Å, 2 Lu at 2.27–2.39 Å, 1 Na at 2.32 Å
O ×4 at 0.0172 0.3577 0.7847; neighbours 1 C at 1.31 Å, 1 Lu at 2.24 Å, 2 Na at 2.32–2.43 Å
O ×4 at 0.1334 0.0494 0.6203; neighbours 1 C at 1.26 Å, 3 Na at 2.30–2.40 Å
O ×4 at 0.6265 0.2540 0.5072; neighbours 1 C at 1.28 Å, 3 Na at 2.39–2.68 Å, 1 Lu at 2.51 Å
O ×4 at 0.1561 0.2311 0.5116; neighbours 1 C at 1.25 Å, 3 Na at 2.41–2.45 Å
O ×4 at 0.2655 0.3566 0.5673; neighbours 1 C at 1.28 Å, 2 Na at 2.26–2.42 Å, 1 Lu at 2.36 Å
O ×4 at 0.1151 0.2409 0.7279; neighbours 1 C at 1.30 Å, 1 Lu at 2.37 Å, 3 Na at 2.55–2.69 Å
O ×4 at 0.0512 0.3518 0.3079; neighbours 1 C at 1.26 Å, 3 Na at 2.34–2.49 Å
O ×4 at 0.8164 0.1659 0.5898; neighbours 1 C at 1.30 Å, 1 Lu at 2.23 Å, 2 Na at 2.27–2.38 Å
O ×4 at 0.6337 0.4294 0.3717; neighbours 1 C at 1.28 Å, 3 Na at 2.24–2.30 Å
O ×4 at 0.0832 0.2440 0.2081; neighbours 1 C at 1.30 Å, 1 Lu at 2.30 Å, 2 Na at 2.33–2.45 Å
O ×4 at 0.1608 0.0694 0.3663; neighbours 1 C at 1.27 Å, 3 Na at 2.28–2.39 Å
O ×4 at 0.5491 0.1216 0.5350; neighbours 1 C at 1.27 Å, 2 Na at 2.25–2.61 Å, 1 Lu at 2.28 Å
O ×4 at 0.2938 0.3222 0.8348; neighbours 1 C at 1.26 Å, 3 Na at 2.36–2.40 Å
O ×4 at 0.3116 0.2965 0.3046; neighbours 1 C at 1.30 Å, 3 Na at 2.38–2.65 Å, 1 Lu at 2.46 Å
F ×4 at 0.2711 0.4996 0.4552; neighbours 1 Lu at 2.13 Å, 3 Na at 2.28–2.40 Å
F ×4 at 0.2607 0.4967 0.6929; neighbours 1 Lu at 2.14 Å, 3 Na at 2.24–2.31 Å
Volume 211.6 Å³ per formula unit, formation energy -4018 kJ/mol

---

### BaNdFeSnO6
Space group F-43m (No. 216), 40 atoms in the conventional cell
Cell: a = 7.991 Å
Ba ×4 at 0.0000 0.0000 0.0000; neighbours 12 O at 2.83 Å
Nd ×4 at 0.0000 0.0000 0.5000; neighbours 12 O at 2.83 Å
Fe ×4 at 0.2500 0.7500 0.2500; neighbours 6 O at 1.98 Å
Sn ×4 at 0.7500 0.2500 0.7500; neighbours 6 O at 2.02 Å
O ×24 at 0.9975 0.7500 0.7500; neighbours 1 Fe at 1.98 Å, 1 Sn at 2.02 Å, 2 Ba at 2.83 Å, 2 Nd at 2.83 Å
Volume 127.6 Å³ per formula unit, formation energy -2480 kJ/mol
Same arrangement of atoms: SrCaLaSbO6, CaEuGaHfO6, NaCaBiHfO6, CaEuZrWO6

---

### NdFe10V2N
Space group Immm (No. 71), 28 atoms in the conventional cell
Cell: a = 4.827 Å, b = 8.571 Å, c = 8.589 Å
Nd ×2 at 0.0000 0.0000 0.5000; neighbours 2 N at 2.41 Å, 18 Fe at 3.09–3.26 Å, 2 V at 3.10 Å
V ×4 at 0.0000 0.6385 0.5000; neighbours 1 V at 2.37 Å, 12 Fe at 2.64–2.94 Å, 1 Nd at 3.10 Å
Fe ×4 at 0.0000 0.5000 0.7755; neighbours 1 N at 1.93 Å, 8 Fe at 2.47–2.72 Å, 2 V at 2.65 Å, 2 Nd at 3.09 Å
Fe ×4 at 0.5000 0.2242 0.5000; neighbours 1 N at 1.92 Å, 8 Fe at 2.47–2.72 Å, 2 V at 2.69 Å, 2 Nd at 3.09 Å
Fe ×8 at 0.7500 0.2500 0.7500; neighbours 8 Fe at 2.41–2.64 Å, 2 V at 2.64 Å, 2 Nd at 3.26 Å
Fe ×4 at 0.5000 0.5000 0.3608; neighbours 9 Fe at 2.39–2.68 Å, 4 V at 2.94 Å, 1 Nd at 3.10 Å
N ×2 at 0.0000 0.5000 0.0000; neighbours 4 Fe at 1.92 Å, 2 Nd at 2.41 Å
Volume 177.7 Å³ per formula unit, formation energy -122 kJ/mol

---

### MgZn2O3
Space group P-3m1 (No. 164), 6 atoms in the conventional cell
Cell: a = 2.996 Å, c = 7.320 Å
Mg ×1 at 0.0000 0.0000 0.0000; neighbours 6 O at 2.10 Å
Zn ×2 at 0.3333 0.6667 0.6685; neighbours 6 O at 2.12 Å
O ×2 at 0.3333 0.6667 0.1615; neighbours 3 Mg at 2.10 Å, 3 Zn at 2.13 Å
O ×1 at 0.0000 0.0000 0.5000; neighbours 6 Zn at 2.12 Å
Volume 56.9 Å³ per formula unit, formation energy -1269 kJ/mol
Same arrangement of atoms: CaSm2S3, K2NaCl3, K3BrCl2, InSn2Te3

---

### LuRuGe
Space group Pnma (No. 62), 12 atoms in the conventional cell
Cell: a = 6.849 Å, b = 4.280 Å, c = 7.223 Å
Lu ×4 at 0.9940 0.7500 0.8093; neighbours 6 Ru at 2.90–3.34 Å, 6 Ge at 2.96–3.32 Å, 6 Lu at 3.49–4.28 Å
Ge ×4 at 0.2938 0.7500 0.1095; neighbours 4 Ru at 2.49–2.55 Å, 6 Lu at 2.96–3.32 Å
Ru ×4 at 0.8426 0.2500 0.5614; neighbours 4 Ge at 2.49–2.55 Å, 6 Lu at 2.90–3.34 Å, 2 Ru at 3.16 Å
Volume 52.9 Å³ per formula unit, formation energy -222 kJ/mol

---

### KNiV5O22
Space group P1 (No. 1), 58 atoms in the conventional cell
Cell: a = 8.654 Å, b = 9.736 Å, c = 10.567 Å, α = 66.80 °, β = 81.24 °, γ = 80.80 °
K ×1 at 0.3287 0.3094 0.3974; neighbours 10 O at 2.70–3.36 Å
K ×1 at 0.6745 0.6972 0.5910; neighbours 11 O at 2.72–3.52 Å
V ×1 at 0.7060 0.3050 0.8009; neighbours 6 O at 1.59–2.33 Å
V ×1 at 0.2996 0.6977 0.1881; neighbours 6 O at 1.59–2.42 Å
V ×1 at 0.3689 0.3220 0.7265; neighbours 6 O at 1.59–2.38 Å
V ×1 at 0.6349 0.6843 0.2654; neighbours 6 O at 1.59–2.32 Å
V ×1 at 0.6203 0.0593 0.7170; neighbours 6 O at 1.59–2.40 Å
V ×1 at 0.3806 0.9514 0.2651; neighbours 6 O at 1.59–2.45 Å
V ×1 at 0.4331 0.2559 0.0342; neighbours 6 O at 1.68–2.11 Å
V ×1 at 0.5741 0.7426 0.9576; neighbours 6 O at 1.66–2.21 Å
V ×1 at 0.3276 0.0077 0.9567; neighbours 6 O at 1.67–2.14 Å
V ×1 at 0.6817 0.0014 0.0430; neighbours 6 O at 1.66–2.12 Å
Ni ×1 at 0.8553 0.5653 0.9940; neighbours 4 O at 1.76–1.89 Å
Ni ×1 at 0.1474 0.4225 0.0045; neighbours 4 O at 1.76–1.89 Å
O ×1 at 0.5391 0.4170 0.7015; neighbours 2 V at 1.79–1.85 Å, 1 K at 2.88 Å
O ×1 at 0.4663 0.5871 0.2870; neighbours 2 V at 1.80–1.85 Å, 1 K at 2.87 Å
O ×1 at 0.7212 0.2902 0.2233; neighbours 1 O at 1.21 Å
O ×1 at 0.2667 0.7289 0.7725; neighbours 1 O at 1.21 Å
O ×1 at 0.9667 0.0362 0.2313; neighbours 1 O at 1.21 Å
O ×1 at 0.9449 0.8904 0.8671; neighbours 1 O at 1.19 Å
O ×1 at 0.0217 0.2207 0.3874; neighbours 1 O at 1.27 Å, 1 K at 2.95 Å
O ×1 at 0.9802 0.7773 0.6219; neighbours 1 O at 1.27 Å, 1 K at 2.97 Å
O ×1 at 0.6621 0.2486 0.3412; neighbours 1 O at 1.21 Å, 1 K at 2.87 Å
O ×1 at 0.3384 0.7748 0.6593; neighbours 1 O at 1.21 Å, 1 K at 2.94 Å
O ×1 at 0.9371 0.2997 0.4484; neighbours 2 O at 1.26 Å, 1 K at 3.36 Å
O ×1 at 0.0691 0.7109 0.5511; neighbours 2 O at 1.26 Å, 1 K at 3.39 Å
O ×1 at 0.2578 0.4359 0.6152; neighbours 1 V at 1.59 Å, 1 K at 2.96 Å
O ×1 at 0.7451 0.5709 0.3784; neighbours 1 V at 1.59 Å, 1 K at 2.91 Å
O ×1 at 0.0077 0.5137 0.8848; neighbours 2 Ni at 1.76 Å
O ×1 at 0.9953 0.4723 0.1152; neighbours 2 Ni at 1.76 Å
O ×1 at 0.8339 0.4209 0.7473; neighbours 1 V at 1.59 Å, 1 K at 2.81 Å
O ×1 at 0.1705 0.5831 0.2419; neighbours 1 V at 1.59 Å, 1 K at 2.78 Å
O ×1 at 0.0085 0.3570 0.5078; neighbours 1 O at 1.26 Å, 1 K at 2.88 Å
O ×1 at 0.0017 0.6523 0.4903; neighbours 1 O at 1.26 Å, 1 K at 2.90 Å
O ×1 at 0.0056 0.9866 0.7727; neighbours 1 O at 1.19 Å
O ×1 at 0.8948 0.9739 0.3415; neighbours 1 O at 1.21 Å, 1 K at 3.52 Å
O ×1 at 0.4710 0.1988 0.6337; neighbours 2 V at 1.77–1.87 Å, 1 K at 2.70 Å
O ×1 at 0.5343 0.8084 0.3512; neighbours 2 V at 1.82 Å, 1 K at 2.72 Å
O ×1 at 0.2964 0.3607 0.8919; neighbours 1 Ni at 1.81 Å, 2 V at 1.91 Å
O ×1 at 0.7126 0.6393 0.0996; neighbours 1 Ni at 1.79 Å, 2 V at 1.92–1.97 Å
O ×1 at 0.7574 0.1924 0.6993; neighbours 2 V at 1.78–1.83 Å
O ×1 at 0.2505 0.8122 0.2879; neighbours 2 V at 1.78–1.82 Å
O ×1 at 0.5849 0.3575 0.9592; neighbours 2 V at 1.68–2.03 Å
O ×1 at 0.4235 0.6414 0.0299; neighbours 2 V at 1.66–2.06 Å
O ×1 at 0.5155 0.1394 0.9037; neighbours 6 V at 2.09–2.40 Å
O ×1 at 0.5050 0.8619 0.0828; neighbours 6 V at 2.05–2.45 Å
O ×1 at 0.4719 0.9168 0.8343; neighbours 3 V at 1.87–2.02 Å
O ×1 at 0.5475 0.0865 0.1586; neighbours 3 V at 1.89–2.01 Å
O ×1 at 0.2400 0.1451 0.8267; neighbours 2 V at 1.67–2.04 Å
O ×1 at 0.7753 0.8564 0.1614; neighbours 2 V at 1.66–2.07 Å
O ×1 at 0.3037 0.3409 0.1286; neighbours 1 V at 1.72 Å, 1 Ni at 1.89 Å, 1 K at 2.77 Å
O ×1 at 0.7057 0.6574 0.8644; neighbours 1 V at 1.72 Å, 1 Ni at 1.89 Å, 1 K at 2.81 Å
O ×1 at 0.2881 0.0810 0.0951; neighbours 3 V at 1.83–2.11 Å
O ×1 at 0.7287 0.9235 0.8909; neighbours 3 V at 2.00–2.21 Å
O ×1 at 0.2156 0.8625 0.0272; neighbours 2 V at 1.70–1.96 Å
O ×1 at 0.8002 0.1386 0.9615; neighbours 2 V at 1.69–2.00 Å
O ×1 at 0.6955 0.9809 0.6114; neighbours 1 V at 1.59 Å, 1 K at 2.89 Å
O ×1 at 0.3098 0.0286 0.3724; neighbours 1 V at 1.59 Å, 1 K at 2.88 Å
Volume 401.9 Å³ per formula unit, formation energy -4191 kJ/mol

---

### LiMn3O6
Space group C2/m (No. 12), 20 atoms in the conventional cell
Cell: a = 5.112 Å, b = 8.481 Å, c = 5.149 Å, β = 110.42 °
Li ×2 at 0.5000 0.0000 0.5000; neighbours 6 O at 2.04–2.16 Å
Mn ×2 at 0.5000 0.5000 0.0000; neighbours 6 O at 1.92–2.19 Å
Mn ×4 at 0.5000 0.1659 0.0000; neighbours 6 O at 1.87–1.94 Å, 1 Mn at 2.81 Å
O ×4 at 0.7013 0.0000 0.2195; neighbours 3 Mn at 1.87–2.19 Å, 1 Li at 2.04 Å
O ×8 at 0.7555 0.1652 0.8022; neighbours 3 Mn at 1.92–1.94 Å, 1 Li at 2.16 Å
Volume 104.6 Å³ per formula unit, formation energy -1895 kJ/mol

---

### ZnS
Space group P3m1 (No. 156), 28 atoms in the conventional cell
Cell: a = 3.815 Å, c = 43.664 Å
Zn ×1 at 0.0000 0.0000 0.1429; neighbours 4 S at 2.34 Å
Zn ×1 at 0.3333 0.6667 0.6428; neighbours 4 S at 2.34 Å
Zn ×1 at 0.3333 0.6667 0.2143; neighbours 4 S at 2.34 Å
Zn ×1 at 0.6667 0.3333 0.0715; neighbours 4 S at 2.34 Å
Zn ×1 at 0.0000 0.0000 0.8571; neighbours 4 S at 2.34 Å
Zn ×1 at 0.0000 0.0000 0.5715; neighbours 4 S at 2.34 Å
Zn ×1 at 0.3333 0.6667 0.7857; neighbours 4 S at 2.34 Å
Zn ×1 at 0.3333 0.6667 0.3571; neighbours 4 S at 2.34 Å
Zn ×1 at 0.3333 0.6667 0.0001; neighbours 4 S at 2.34 Å
Zn ×1 at 0.0000 0.0000 0.4285; neighbours 4 S at 2.34 Å
Zn ×1 at 0.6667 0.3333 0.9285; neighbours 4 S at 2.34 Å
Zn ×1 at 0.6667 0.3333 0.2858; neighbours 4 S at 2.34 Å
Zn ×1 at 0.6667 0.3333 0.5000; neighbours 4 S at 2.34 Å
Zn ×1 at 0.6667 0.3333 0.7143; neighbours 4 S at 2.34 Å
S ×1 at 0.0000 0.0000 0.1965; neighbours 4 Zn at 2.34 Å
S ×1 at 0.6667 0.3333 0.3393; neighbours 4 Zn at 2.34 Å
S ×1 at 0.0000 0.0000 0.9106; neighbours 4 Zn at 2.34 Å
S ×1 at 0.3333 0.6667 0.8393; neighbours 4 Zn at 2.34 Å
S ×1 at 0.3333 0.6667 0.4107; neighbours 4 Zn at 2.34 Å
S ×1 at 0.6667 0.3333 0.5536; neighbours 4 Zn at 2.34 Å
S ×1 at 0.3333 0.6667 0.2678; neighbours 4 Zn at 2.34 Å
S ×1 at 0.6667 0.3333 0.7679; neighbours 4 Zn at 2.34 Å
S ×1 at 0.6667 0.3333 0.9821; neighbours 4 Zn at 2.34 Å
S ×1 at 0.3333 0.6667 0.6964; neighbours 4 Zn at 2.34 Å
S ×1 at 0.3333 0.6667 0.0537; neighbours 4 Zn at 2.34 Å
S ×1 at 0.0000 0.0000 0.4820; neighbours 4 Zn at 2.34 Å
S ×1 at 0.0000 0.0000 0.6250; neighbours 4 Zn at 2.34 Å
S ×1 at 0.6667 0.3333 0.1251; neighbours 4 Zn at 2.34 Å
Volume 39.3 Å³ per formula unit, formation energy -202 kJ/mol
Same arrangement of atoms: SiC